Mixtures of solids and their lowest-energy products at 0 K (computed, from a machine-learned potential)

CoCl2 + Ba = Co + BaCl2   -551 ± 8 kJ/mol
MoSe2 + 2 Cd = Mo + 2 CdSe   -70 ± 18 kJ/mol
FeBr2 + Cd = Fe + CdBr2   -71 ± 8 kJ/mol
FeF3 + Lu = Fe + LuF3   -687 ± 10 kJ/mol
InF3 + Eu = In + EuF3   -548 ± 10 kJ/mol
LiI + Fe: no products of lower energy found
Be3N2 + LuN: no products of lower energy found
3 TlF3 + 2 Ru = 2 RuF3 + 3 TlF   -48 ± 30 kJ/mol
Zn3N2 + Zr3N4 = 3 ZnZrN2   -69 ± 40 kJ/mol
NiBr2 + 2 K = Ni + 2 KBr   -568 ± 10 kJ/mol

Relaxed crystal structures (±5 kJ/mol per atom)

CoCl2
Space group P-3m1 (No. 164), 3 atoms in the conventional cell
Cell: a = 3.534 Å, c = 12.512 Å
Co ×1 at 0.0000 0.0000 0.0000; neighbours 6 Cl at 2.44 Å
Cl ×2 at 0.6667 0.3333 0.8934; neighbours 3 Co at 2.44 Å
Volume 135.4 Å³ per formula unit, formation energy -302 kJ/mol

BaSrSmNbO6
Space group F-43m (No. 216), 40 atoms in the conventional cell
Cell: a = 8.461 Å
Ba ×4 at 0.2500 0.7500 0.2500; neighbours 12 O at 2.99 Å
Sr ×4 at 0.7500 0.7500 0.2500; neighbours 12 O at 2.99 Å
Sm ×4 at 0.0000 0.0000 0.0000; neighbours 6 O at 2.25 Å
Nb ×4 at 0.5000 0.5000 0.5000; neighbours 6 O at 1.98 Å
O ×24 at 0.7338 0.5000 0.5000; neighbours 1 Nb at 1.98 Å, 1 Sm at 2.25 Å, 2 Ba at 2.99 Å, 2 Sr at 2.99 Å
Volume 151.4 Å³ per formula unit, formation energy -3203 kJ/mol

TmAu3
Space group Pmmn (No. 59), 8 atoms in the conventional cell, origin choice 2
Cell: a = 4.912 Å, b = 6.001 Å, c = 5.053 Å
Tm ×2 at 0.7500 0.7500 0.8419; neighbours 12 Au at 2.94–3.00 Å, 4 Tm at 4.19 Å
Au ×2 at 0.2500 0.7500 0.1694; neighbours 8 Au at 2.89–3.02 Å, 4 Tm at 2.96–3.00 Å
Au ×4 at 0.2500 0.9945 0.6622; neighbours 8 Au at 2.89–3.07 Å, 4 Tm at 2.94–3.00 Å
Volume 74.5 Å³ per formula unit, formation energy -268 kJ/mol

GaP2O9
Space group P2_1 (No. 4), 72 atoms in the conventional cell
Cell: a = 8.386 Å, b = 17.149 Å, c = 8.661 Å, β = 117.33 °
Ga ×2 at 0.3245 0.0087 0.2001; neighbours 6 O at 1.90–2.04 Å
Ga ×2 at 0.0005 0.1204 0.5224; neighbours 4 O at 1.76–2.08 Å
Ga ×2 at 0.3528 0.2749 0.1545; neighbours 6 O at 1.92–1.97 Å
P ×2 at 0.0917 0.1519 0.2241; neighbours 4 O at 1.50–1.58 Å
P ×2 at 0.3065 0.1254 0.9067; neighbours 4 O at 1.50–1.58 Å
P ×2 at 0.6036 0.1433 0.4254; neighbours 4 O at 1.51–1.58 Å
P ×2 at 0.0807 0.4156 0.9374; neighbours 4 O at 1.47–1.66 Å
P ×2 at 0.6061 0.3971 0.0678; neighbours 4 O at 1.47–1.65 Å
P ×2 at 0.5026 0.4299 0.4159; neighbours 4 O at 1.48–1.63 Å
O ×2 at 0.2934 0.2078 0.9580; neighbours 1 P at 1.50 Å, 1 Ga at 1.92 Å
O ×2 at 0.5578 0.2167 0.3177; neighbours 1 P at 1.51 Å, 1 Ga at 1.93 Å
O ×2 at 0.1994 0.2231 0.2326; neighbours 1 P at 1.50 Å, 1 Ga at 1.92 Å
O ×2 at 0.0494 0.6542 0.9741; neighbours 1 P at 1.58 Å
O ×2 at 0.4852 0.6191 0.0323; neighbours 1 P at 1.58 Å
O ×2 at 0.4906 0.6605 0.4568; neighbours 1 P at 1.58 Å
O ×2 at 0.1873 0.0744 0.2770; neighbours 1 P at 1.51 Å, 1 Ga at 1.93 Å
O ×2 at 0.2417 0.0636 0.9867; neighbours 1 P at 1.50 Å, 1 Ga at 1.90 Å
O ×2 at 0.5428 0.0673 0.3277; neighbours 1 P at 1.51 Å, 1 Ga at 1.93 Å
O ×2 at 0.2112 0.1166 0.7081; neighbours 1 P at 1.54 Å, 1 Ga at 1.76 Å
O ×2 at 0.8061 0.1393 0.5476; neighbours 1 P at 1.54 Å, 1 Ga at 1.77 Å
O ×2 at 0.9901 0.1642 0.3319; neighbours 1 P at 1.54 Å, 1 Ga at 1.78 Å
O ×2 at 0.1009 0.9405 0.0926; neighbours 1 P at 1.48 Å, 1 Ga at 2.04 Å
O ×2 at 0.4314 0.9331 0.1009; neighbours 1 P at 1.48 Å, 1 Ga at 1.98 Å
O ×2 at 0.3951 0.9338 0.3914; neighbours 1 P at 1.49 Å, 1 Ga at 1.96 Å
O ×2 at 0.1406 0.3358 0.9975; neighbours 1 P at 1.47 Å, 1 Ga at 1.97 Å
O ×2 at 0.5004 0.3286 0.0679; neighbours 1 P at 1.47 Å, 1 Ga at 1.95 Å
O ×2 at 0.4048 0.3583 0.3277; neighbours 1 P at 1.48 Å, 1 Ga at 1.97 Å
O ×2 at 0.1024 0.4171 0.7558; neighbours 1 O at 1.46 Å, 1 P at 1.66 Å
O ×2 at 0.8141 0.3659 0.1788; neighbours 1 O at 1.34 Å, 1 P at 1.65 Å
O ×2 at 0.3699 0.5014 0.3613; neighbours 1 P at 1.58 Å
O ×2 at 0.1962 0.4855 0.0449; neighbours 1 P at 1.55 Å
O ×2 at 0.5842 0.4685 0.1784; neighbours 1 O at 1.46 Å, 1 P at 1.62 Å
O ×2 at 0.6619 0.4481 0.3621; neighbours 1 O at 1.46 Å, 1 P at 1.63 Å
O ×2 at 0.1011 0.4986 0.7075; neighbours 2 O at 1.27–1.46 Å
O ×2 at 0.0310 0.5028 0.5425; neighbours 1 O at 1.27 Å, 1 Ga at 2.08 Å
O ×2 at 0.9326 0.4249 0.2349; neighbours 1 O at 1.34 Å
Volume 184.4 Å³ per formula unit, formation energy -1774 kJ/mol

MgErTl
Space group P-62m (No. 189), 9 atoms in the conventional cell
Cell: a = 7.468 Å, c = 4.536 Å
Er ×3 at 0.5746 0.0000 0.5000; neighbours 5 Tl at 3.18 Å, 6 Mg at 3.35–3.57 Å, 6 Er at 3.86–4.54 Å
Mg ×3 at 0.2447 0.0000 0.0000; neighbours 4 Tl at 2.88–2.91 Å, 2 Mg at 3.17 Å, 6 Er at 3.35–3.57 Å
Tl ×2 at 0.3333 0.6667 0.0000; neighbours 3 Mg at 2.88 Å, 6 Er at 3.18 Å
Tl ×1 at 0.0000 0.0000 0.5000; neighbours 6 Mg at 2.91 Å, 3 Er at 3.18 Å
Volume 73.0 Å³ per formula unit, formation energy -133 kJ/mol

Sr3TeO6
Space group P2_1/c (No. 14), 20 atoms in the conventional cell
Cell: a = 5.835 Å, b = 6.023 Å, c = 10.164 Å, β = 124.93 °
Sr ×2 at 0.5000 0.0000 0.0000; neighbours 6 O at 2.40–2.45 Å
Sr ×4 at 0.7604 0.4525 0.2477; neighbours 8 O at 2.50–3.03 Å
Te ×2 at 0.0000 0.0000 0.5000; neighbours 6 O at 1.92 Å
O ×4 at 0.3144 0.9586 0.7186; neighbours 1 Te at 1.92 Å, 3 Sr at 2.42–2.57 Å
O ×4 at 0.1111 0.7374 0.4408; neighbours 1 Te at 1.93 Å, 4 Sr at 2.45–3.03 Å
O ×4 at 0.7765 0.6775 0.0431; neighbours 1 Te at 1.92 Å, 4 Sr at 2.40–2.93 Å
Volume 146.4 Å³ per formula unit, formation energy -2557 kJ/mol

Mixtures of solids and their lowest-energy products at 0 K

CoCl2 + Cd → Co + CdCl2   -80 ± 8 kJ/mol
MgTe + BeTe: no products of lower energy found
Tm2Se3 + Pr2Se3: no products of lower energy found
XeF6 + NdF3: no products of lower energy found
Sm2O3 + CdO: no products of lower energy found
BiCl3 + MgCl2: no products of lower energy found